## Crystal structures (computed, ±1.2 kcal/mol per atom)

### ErCoC2
Space group Amm2 (No. 38), 8 atoms in the conventional cell
Cell: a = 3.454 Å, b = 4.490 Å, c = 5.992 Å
Er ×2 at 0.0000 0.5000 0.4919
Co ×2 at 0.5000 0.5000 0.1069
C ×4 at 0.5000 0.6532 0.7985
Volume 46.5 Å³ per formula unit, formation energy -38 kcal/mol

### ErCoC
Space group P4_2/mmc (No. 131), 6 atoms in the conventional cell
Cell: a = 3.616 Å, c = 6.734 Å
Er ×2 at 0.5000 0.5000 0.7500
Co ×2 at 0.0000 0.0000 0.0000
C ×2 at 0.0000 0.5000 0.5000
Volume 44.0 Å³ per formula unit, formation energy -27 kcal/mol
Same arrangement of atoms: HoCoC, DyCoC, LuCoC, TmCoC

### CoErH8C6N6O4
Space group Cmcm (No. 63), 104 atoms in the conventional cell
Cell: a = 7.280 Å, b = 12.504 Å, c = 13.413 Å
Er ×4 at 0.0000 0.8245 0.2500
Co ×4 at 0.5000 0.0000 0.5000
H ×16 at 0.1719 0.1975 0.3085
H ×8 at 0.0000 0.1863 0.4652
H ×8 at 0.0000 0.0797 0.4066
C ×8 at 0.0000 0.6361 0.4414
C ×16 at 0.6838 0.9545 0.4111
N ×8 at 0.0000 0.7202 0.4043
N ×16 at 0.7999 0.9248 0.3585
O ×8 at 0.2446 0.2155 0.2500
O ×8 at 0.0000 0.1564 0.3986
Volume 305.2 Å³ per formula unit, formation energy -360 kcal/mol

### CoC8S4F12
Space group P-1 (No. 2), 50 atoms in the conventional cell
Cell: a = 7.967 Å, b = 9.479 Å, c = 9.727 Å, α = 99.56 °, β = 98.29 °, γ = 102.38 °
Co ×2 at 0.3623 0.4006 0.5302
C ×2 at 0.0769 0.1348 0.3609
C ×2 at 0.2297 0.0869 0.3543
C ×2 at 0.8953 0.0453 0.2842
C ×2 at 0.2348 0.9349 0.2774
C ×2 at 0.6249 0.5761 0.8007
C ×2 at 0.4744 0.6214 0.8154
C ×2 at 0.7944 0.6259 0.9083
C ×2 at 0.4623 0.7366 0.9407
S ×2 at 0.0901 0.3022 0.4587
S ×2 at 0.4221 0.1992 0.4419
S ×2 at 0.6273 0.4586 0.6474
S ×2 at 0.2927 0.5603 0.6871
F ×2 at 0.8728 0.0467 0.1467
F ×2 at 0.8681 0.9050 0.2988
F ×2 at 0.7715 0.0999 0.3367
F ×2 at 0.1368 0.8998 0.1484
F ×2 at 0.1768 0.8309 0.3487
F ×2 at 0.3972 0.9290 0.2640
F ×2 at 0.9258 0.5891 0.8516
F ×2 at 0.7850 0.5645 0.0219
F ×2 at 0.8380 0.7718 0.9535
F ×2 at 0.5377 0.7131 0.0638
F ×2 at 0.5417 0.8713 0.9274
F ×2 at 0.2974 0.7362 0.9487
Volume 347.6 Å³ per formula unit, formation energy -617 kcal/mol

### Fe2CoC
Space group Pnma (No. 62), 16 atoms in the conventional cell
Cell: a = 5.025 Å, b = 6.619 Å, c = 4.509 Å
Fe ×8 at 0.1784 0.0682 0.6654
Co ×4 at 0.0365 0.2500 0.1602
C ×4 at 0.8725 0.2500 0.5481
Volume 37.5 Å³ per formula unit, formation energy 9 kcal/mol

### Co4Fe2Ge2C21O21
Space group C2/c (No. 15), 400 atoms in the conventional cell
Cell: a = 37.907 Å, b = 8.965 Å, c = 19.249 Å, β = 109.29 °
Fe ×8 at 0.6572 0.8591 0.9407
Fe ×8 at 0.9008 0.6223 0.1834
Co ×8 at 0.9450 0.6760 0.0047
Co ×8 at 0.5740 0.5626 0.9755
Co ×8 at 0.8056 0.2257 0.7388
Co ×8 at 0.8375 0.9937 0.7178
Ge ×8 at 0.6531 0.7214 0.8326
Ge ×8 at 0.9049 0.7296 0.0737
C ×8 at 0.8111 0.0767 0.1259
C ×8 at 0.6041 0.9530 0.7335
C ×8 at 0.6570 0.9688 0.0196
C ×8 at 0.6887 0.9224 0.7604
C ×8 at 0.9281 0.5110 0.4893
C ×8 at 0.9377 0.4945 0.1828
C ×8 at 0.8654 0.5318 0.6247
C ×8 at 0.5951 0.2991 0.5561
C ×8 at 0.9595 0.9909 0.1141
C ×8 at 0.5297 0.8013 0.0600
C ×8 at 0.6866 0.6161 0.2330
C ×8 at 0.9851 0.6553 0.0882
C ×8 at 0.8512 0.8627 0.2997
C ×8 at 0.8826 0.0951 0.2407
C ×8 at 0.6133 0.4417 0.9857
C ×8 at 0.7847 0.2003 0.8107
C ×8 at 0.8252 0.8047 0.0045
C ×8 at 0.7653 0.1811 0.6589
C ×8 at 0.7020 0.9265 0.9398
C ×8 at 0.9492 0.0352 0.9696
C ×8 at 0.9283 0.2212 0.7300
O ×8 at 0.7285 0.3075 0.1443
O ×8 at 0.5532 0.3720 0.2366
O ×8 at 0.9640 0.0938 0.9346
O ×8 at 0.5193 0.5308 0.3323
O ×8 at 0.7940 0.1248 0.0703
O ×8 at 0.9863 0.2888 0.3996
O ×8 at 0.6243 0.6539 0.6448
O ×8 at 0.8120 0.9001 0.9652
O ×8 at 0.7305 0.0293 0.4421
O ×8 at 0.7030 0.6759 0.2013
O ×8 at 0.8602 0.6594 0.6273
O ×8 at 0.9605 0.4099 0.1849
O ×8 at 0.8126 0.5496 0.7370
O ×8 at 0.9102 0.8415 0.7566
O ×8 at 0.6199 0.2938 0.6117
O ×8 at 0.5104 0.1379 0.1398
O ×8 at 0.8634 0.1422 0.0082
O ×8 at 0.8400 0.4651 0.9282
O ×8 at 0.9205 0.3653 0.9832
O ×8 at 0.7591 0.6447 0.8913
O ×8 at 0.8958 0.4990 0.3214
Volume 771.8 Å³ per formula unit, formation energy -818 kcal/mol

### Li12CoFe3C4P4O28
Space group Pm (No. 6), 52 atoms in the conventional cell
Cell: a = 8.418 Å, b = 6.326 Å, c = 9.827 Å, β = 96.67 °
Li ×1 at 0.8963 0.0000 0.4010
Li ×1 at 0.8966 0.0000 0.8998
Li ×2 at 0.7278 0.2345 0.1348
Li ×2 at 0.7286 0.2355 0.6347
Li ×2 at 0.2707 0.7336 0.3670
Li ×2 at 0.2727 0.7328 0.8646
Li ×1 at 0.1031 0.5000 0.0992
Li ×1 at 0.1042 0.5000 0.5991
Fe ×1 at 0.6688 0.5000 0.3938
Fe ×1 at 0.6692 0.5000 0.8932
Fe ×1 at 0.3294 0.0000 0.1066
Co ×1 at 0.3319 0.0000 0.6071
P ×1 at 0.5894 0.0000 0.3670
P ×1 at 0.5907 0.0000 0.8653
P ×1 at 0.4086 0.5000 0.1345
P ×1 at 0.4091 0.5000 0.6340
C ×1 at 0.9619 0.5000 0.3331
C ×1 at 0.9627 0.5000 0.8330
C ×1 at 0.0365 0.0000 0.1669
C ×1 at 0.0411 0.0000 0.6653
O ×1 at 0.9360 0.5000 0.4584
O ×1 at 0.8944 0.0000 0.2019
O ×1 at 0.9363 0.5000 0.9582
O ×1 at 0.8387 0.5000 0.2410
O ×1 at 0.8993 0.0000 0.7011
O ×1 at 0.8397 0.5000 0.7407
O ×2 at 0.6952 0.1882 0.4210
O ×2 at 0.6965 0.1882 0.9193
O ×1 at 0.5719 0.5000 0.0838
O ×1 at 0.5683 0.0000 0.2089
O ×1 at 0.5730 0.5000 0.5843
O ×1 at 0.5689 0.0000 0.7072
O ×1 at 0.4291 0.5000 0.2926
O ×1 at 0.4264 0.0000 0.4184
O ×1 at 0.4296 0.5000 0.7924
O ×1 at 0.4280 0.0000 0.9166
O ×2 at 0.3034 0.3117 0.0798
O ×2 at 0.3039 0.6884 0.5798
O ×1 at 0.1597 0.0000 0.2590
O ×1 at 0.1039 0.5000 0.2980
O ×1 at 0.1652 0.0000 0.7566
O ×1 at 0.0626 0.0000 0.0416
O ×1 at 0.1048 0.5000 0.7982
O ×1 at 0.0668 0.0000 0.5400
Volume 519.7 Å³ per formula unit, formation energy -2660 kcal/mol

### Sm4Fe27Co7C2
Space group Cm (No. 8), 80 atoms in the conventional cell
Cell: a = 9.633 Å, b = 8.595 Å, c = 12.838 Å, β = 98.67 °
Sm ×2 at 0.1596 0.5000 0.6748
Sm ×2 at 0.1589 0.5000 0.1755
Sm ×2 at 0.8416 0.5000 0.8243
Sm ×2 at 0.8412 0.5000 0.3250
Fe ×2 at 0.8415 0.5000 0.5745
Fe ×2 at 0.8424 0.5000 0.0743
Fe ×4 at 0.0963 0.2454 0.8279
Fe ×4 at 0.0965 0.2455 0.3287
Fe ×2 at 0.1579 0.5000 0.9255
Fe ×2 at 0.1595 0.5000 0.4271
Fe ×4 at 0.9031 0.7571 0.6704
Fe ×4 at 0.9036 0.7544 0.1718
Fe ×4 at 0.0001 0.2833 0.9999
Fe ×4 at 0.9999 0.2838 0.5000
Fe ×4 at 0.8562 0.8561 0.8560
Fe ×4 at 0.8560 0.8556 0.3562
Fe ×4 at 0.1441 0.8556 0.6439
Fe ×4 at 0.1440 0.8559 0.1440
Fe ×2 at 0.4042 0.5000 0.0482
Fe ×2 at 0.5963 0.5000 0.9521
Fe ×2 at 0.5927 0.5000 0.4531
Co ×2 at 0.5005 0.5000 0.7501
Co ×2 at 0.5000 0.5000 0.2503
Co ×4 at 0.7501 0.2500 0.9999
Co ×4 at 0.7498 0.2504 0.4998
Co ×2 at 0.4042 0.5000 0.5477
C ×2 at 0.0001 0.5000 0.9999
C ×2 at 1.0000 0.5000 0.5002
Volume 525.4 Å³ per formula unit, formation energy -32 kcal/mol

* * *

## Crystal structures (±5 kJ/mol per atom)

### Sm2Fe5Co12C
Space group C2/m (No. 12), 40 atoms in the conventional cell
Cell: a = 9.518 Å, b = 8.483 Å, c = 6.342 Å, β = 98.61 °
Sm ×4 at 0.1589 0.5000 0.3556; neighbours 1 C at 2.52 Å, 15 Co at 2.98–3.25 Å, 4 Fe at 3.05–3.30 Å, 3 Sm at 3.76–4.84 Å
Fe ×4 at 0.4041 0.5000 0.0968; neighbours 4 Fe at 2.35–2.60 Å, 9 Co at 2.62–2.69 Å, 1 Sm at 3.05 Å
Fe ×2 at 0.0000 0.0000 0.5000; neighbours 8 Co at 2.39–2.42 Å, 2 Fe at 2.58 Å, 2 Sm at 3.24 Å
Fe ×4 at 0.2500 0.7500 0.0000; neighbours 8 Co at 2.39–2.46 Å, 2 Fe at 2.60 Å, 2 Sm at 3.30 Å
Co ×4 at 0.8452 0.5000 0.1470; neighbours 1 C at 1.86 Å, 3 Fe at 2.44–2.63 Å, 6 Co at 2.53–2.61 Å, 3 Sm at 3.08–3.18 Å
Co ×8 at 0.0974 0.2451 0.6518; neighbours 3 Fe at 2.42–2.62 Å, 6 Co at 2.46–2.62 Å, 3 Sm at 2.98–3.25 Å
Co ×4 at 0.0000 0.2830 0.0000; neighbours 1 C at 1.84 Å, 4 Fe at 2.40–2.67 Å, 6 Co at 2.42–2.61 Å, 2 Sm at 3.12 Å
Co ×8 at 0.3568 0.3581 0.7139; neighbours 4 Fe at 2.39–2.69 Å, 6 Co at 2.41–2.62 Å, 2 Sm at 2.98–3.07 Å
C ×2 at 0.0000 0.5000 0.0000; neighbours 4 Co at 1.84–1.86 Å, 2 Sm at 2.52 Å
Volume 253.1 Å³ per formula unit, formation energy -126 kJ/mol

### Sm2Fe15Co2C3
Space group Cm (No. 8), 44 atoms in the conventional cell
Cell: a = 9.696 Å, b = 8.684 Å, c = 6.519 Å, β = 98.43 °
Sm ×2 at 0.3448 0.0000 0.6546; neighbours 3 C at 2.51 Å, 17 Fe at 3.10–3.35 Å, 2 Co at 3.14 Å, 1 Sm at 3.86 Å
Sm ×2 at 0.6550 0.0000 0.3445; neighbours 3 C at 2.51 Å, 15 Fe at 3.11–3.35 Å, 4 Co at 3.16–3.35 Å, 1 Sm at 3.86 Å
Fe ×4 at 0.3587 0.6419 0.7167; neighbours 1 C at 1.88 Å, 9 Fe at 2.44–2.74 Å, 1 Co at 2.68 Å, 2 Sm at 3.14 Å
Fe ×4 at 0.5001 0.2167 0.0004; neighbours 1 C at 1.88 Å, 9 Fe at 2.44–2.73 Å, 1 Co at 2.58 Å, 2 Sm at 3.14 Å
Fe ×4 at 0.1417 0.1414 0.2840; neighbours 1 C at 1.88 Å, 8 Fe at 2.44–2.74 Å, 2 Co at 2.58–2.67 Å, 2 Sm at 3.13 Å
Fe ×4 at 0.2497 0.2495 0.0004; neighbours 9 Fe at 2.44–2.67 Å, 1 Co at 2.47 Å, 2 Sm at 3.35 Å
Fe ×2 at 0.0000 0.0000 0.5002; neighbours 8 Fe at 2.44–2.66 Å, 2 Co at 2.47 Å, 2 Sm at 3.35 Å
Fe ×2 at 0.0957 0.0000 0.9040; neighbours 13 Fe at 2.38–2.74 Å, 1 Sm at 3.10 Å
Fe ×2 at 0.9050 0.0000 0.0956; neighbours 11 Fe at 2.38–2.74 Å, 2 Co at 2.64 Å, 1 Sm at 3.11 Å
Fe ×2 at 0.6588 0.0000 0.8557; neighbours 1 C at 1.92 Å, 9 Fe at 2.48–2.69 Å, 3 Sm at 3.13–3.33 Å
Fe ×4 at 0.5989 0.7439 0.6575; neighbours 1 C at 1.92 Å, 8 Fe at 2.48–2.68 Å, 1 Co at 2.61 Å, 3 Sm at 3.12–3.32 Å
Fe ×2 at 0.3420 0.0000 0.1465; neighbours 1 C at 1.92 Å, 7 Fe at 2.48–2.69 Å, 2 Co at 2.61 Å, 3 Sm at 3.12–3.31 Å
Co ×4 at 0.3993 0.2593 0.3414; neighbours 1 C at 1.89 Å, 9 Fe at 2.47–2.68 Å, 3 Sm at 3.14–3.35 Å
C ×4 at 0.2509 0.7495 0.4991; neighbours 3 Fe at 1.88–1.92 Å, 1 Co at 1.89 Å, 2 Sm at 2.51 Å
C ×2 at 0.5003 0.0000 0.9999; neighbours 4 Fe at 1.88–1.92 Å, 2 Sm at 2.51 Å
Volume 271.5 Å³ per formula unit, formation energy -96 kJ/mol

### Co6Ge2C19O19
Space group Cmce (No. 64), 368 atoms in the conventional cell
Cell: a = 17.686 Å, b = 12.449 Å, c = 25.926 Å
Co ×8 at 0.5000 0.1960 0.9424; neighbours 4 C at 1.81–2.17 Å, 2 Ge at 2.41 Å, 2 Co at 2.61 Å
Co ×16 at 0.2823 0.2656 0.8842; neighbours 4 C at 1.79–1.82 Å, 1 Ge at 2.39 Å
Co ×8 at 0.5000 0.6939 0.1946; neighbours 3 C at 1.78–1.80 Å, 2 Ge at 2.41 Å, 2 Co at 2.69–2.73 Å
Co ×8 at 0.5000 0.1112 0.4031; neighbours 3 C at 1.80–1.88 Å, 2 Ge at 2.36 Å, 2 Co at 2.61–2.73 Å
Co ×8 at 0.5000 0.1108 0.8501; neighbours 3 C at 1.80–1.81 Å, 2 Ge at 2.39 Å, 2 Co at 2.62–2.69 Å
Ge ×16 at 0.4165 0.2468 0.3743; neighbours 5 Co at 2.36–2.41 Å
C ×16 at 0.4230 0.4553 0.3178; neighbours 1 O at 1.14 Å, 1 Co at 1.80 Å
C ×16 at 0.4224 0.7298 0.2363; neighbours 1 O at 1.14 Å, 1 Co at 1.80 Å
C ×16 at 0.2888 0.6224 0.6100; neighbours 1 O at 1.14 Å, 1 Co at 1.79 Å
C ×16 at 0.9226 0.5176 0.4067; neighbours 1 O at 1.14 Å, 1 Co at 1.80 Å
C ×16 at 0.3202 0.2727 0.6169; neighbours 1 O at 1.13 Å, 1 Co at 1.82 Å
C ×8 at 0.5000 0.4648 0.4099; neighbours 1 O at 1.16 Å, 2 Co at 1.81–2.17 Å
C ×16 at 0.5805 0.6560 0.5192; neighbours 1 O at 1.14 Å, 1 Co at 1.81 Å
C ×16 at 0.7041 0.6709 0.0532; neighbours 1 O at 1.14 Å, 1 Co at 1.82 Å
C ×8 at 0.5000 0.4492 0.8033; neighbours 1 O at 1.15 Å, 1 Co at 1.78 Å
C ×16 at 0.2905 0.3593 0.8316; neighbours 1 O at 1.14 Å, 1 Co at 1.80 Å
C ×8 at 0.5000 0.3432 0.9721; neighbours 1 O at 1.16 Å, 2 Co at 1.88–1.99 Å
O ×16 at 0.6223 0.4974 0.7039; neighbours 1 C at 1.14 Å
O ×16 at 0.3762 0.2555 0.2355; neighbours 1 C at 1.14 Å
O ×8 at 0.5000 0.8763 0.4859; neighbours 1 C at 1.16 Å
O ×16 at 0.3840 0.7807 0.8819; neighbours 1 C at 1.13 Å
O ×16 at 0.7066 0.5322 0.6029; neighbours 1 C at 1.14 Å
O ×8 at 0.5000 0.0460 0.0683; neighbours 1 C at 1.16 Å
O ×16 at 0.2061 0.4235 0.6996; neighbours 1 C at 1.14 Å
O ×8 at 0.5000 0.9602 0.2953; neighbours 1 C at 1.15 Å
O ×16 at 0.3761 0.5459 0.9090; neighbours 1 C at 1.14 Å
O ×16 at 0.1964 0.3676 0.5138; neighbours 1 C at 1.14 Å
O ×16 at 0.8704 0.6295 0.0065; neighbours 1 C at 1.14 Å
Volume 713.5 Å³ per formula unit, formation energy -3095 kJ/mol